Crystal structures (calculated, ±5 kJ/mol per atom)

Li4SrN2
Space group I4_1/amd (No. 141), 28 atoms in the conventional cell
Cell: a = 3.798 Å, c = 26.812 Å
Sr ×4; neighbours 4 N at 2.64 Å
Li ×8; neighbours 3 N at 2.07–2.13 Å
Li ×8; neighbours 2 N at 1.90 Å
N ×8; neighbours 5 Li at 1.90–2.13 Å, 2 Sr at 2.64 Å
Volume 96.7 Å³ per formula unit, formation energy -341 kJ/mol

---

LiSr2N
Space group I4mm (No. 107), 8 atoms in the conventional cell
Cell: a = 3.889 Å, c = 13.820 Å
Sr ×2; neighbours 1 N at 2.40 Å
Sr ×2; neighbours 4 N at 2.76 Å
Li ×2; neighbours 1 N at 1.94 Å
N ×2; neighbours 1 Li at 1.94 Å, 5 Sr at 2.40–2.76 Å
Volume 104.5 Å³ per formula unit, formation energy -121 kJ/mol

---

LiSrN
Space group P4_2/mmc (No. 131), 6 atoms in the conventional cell
Cell: a = 3.907 Å, c = 7.033 Å
Sr ×2; neighbours 4 N at 2.63 Å
Li ×2; neighbours 2 N at 1.95 Å
N ×2; neighbours 2 Li at 1.95 Å, 4 Sr at 2.63 Å
Volume 53.7 Å³ per formula unit, formation energy -165 kJ/mol